Crystal structure (calculated, ±0.7 kcal/mol per atom)

Li2Cr2SiO6
Space group Fddd (No. 70), 88 atoms in the conventional cell, origin choice 2
Cell: a = 5.740 Å, b = 8.192 Å, c = 16.591 Å
Li ×16 at 0.1250 0.6250 0.9664; neighbours 6 O at 2.09–2.13 Å
Cr ×16 at 0.1250 0.1250 0.2956; neighbours 6 O at 1.96–1.99 Å
Si ×8 at 0.1250 0.1250 0.1250; neighbours 6 O at 1.76–1.81 Å
O ×32 at 0.0922 0.8828 0.9542; neighbours 1 Si at 1.81 Å, 2 Cr at 1.96–1.99 Å, 2 Li at 2.09–2.13 Å
O ×16 at 0.1250 0.9107 0.1250; neighbours 1 Si at 1.76 Å, 2 Cr at 1.97 Å, 2 Li at 2.11 Å
Volume 97.5 Å³ per formula unit, formation energy -652 kcal/mol


Crystal structure (±3 kJ/mol per atom)

### CsRe3Se4Br2
Space group P2_1/c (No. 14), 40 atoms in the conventional cell
Cell: a = 6.528 Å, b = 18.660 Å, c = 9.849 Å, β = 115.38 °
Cs ×4 at 0.9500 0.3079 0.9436; neighbours 7 Se at 3.59–4.70 Å, 6 Br at 3.61–4.29 Å
Re ×4 at 0.2161 0.5051 0.4269; neighbours 5 Se at 2.50–2.64 Å, 4 Re at 2.61 Å
Re ×4 at 0.8239 0.4404 0.3410; neighbours 4 Se at 2.51 Å, 1 Br at 2.55 Å, 4 Re at 2.60–2.66 Å
Re ×4 at 0.8583 0.5812 0.3897; neighbours 4 Se at 2.52 Å, 1 Br at 2.57 Å, 4 Re at 2.60–2.66 Å
Se ×4 at 0.8998 0.5247 0.1692; neighbours 3 Re at 2.51–2.53 Å, 2 Cs at 3.59–4.70 Å
Se ×4 at 0.1778 0.3728 0.3808; neighbours 3 Re at 2.50–2.52 Å, 2 Cs at 3.84–4.09 Å
Se ×4 at 0.2438 0.6375 0.4733; neighbours 3 Re at 2.50 Å, 2 Cs at 3.64–3.88 Å
Se ×4 at 0.5166 0.4831 0.7069; neighbours 4 Re at 2.51–2.64 Å, 1 Cs at 4.30 Å
Br ×4 at 0.5885 0.3565 0.1267; neighbours 1 Re at 2.55 Å, 3 Cs at 3.65–4.29 Å
Br ×4 at 0.6765 0.6972 0.2503; neighbours 1 Re at 2.57 Å, 3 Cs at 3.61–3.70 Å
Volume 271.0 Å³ per formula unit, formation energy -774 kJ/mol